Relaxed crystal structure (computed, from a machine-learned potential, ±1.2 kcal/mol per atom)

### CeMn2Si2
Space group I4/mmm (No. 139), 10 atoms in the conventional cell
Cell: a = 3.967 Å, c = 10.476 Å
Ce ×2 at 0.5000 0.5000 0.5000; neighbours 8 Si at 3.07 Å, 8 Mn at 3.29 Å, 4 Ce at 3.97 Å
Mn ×4 at 0.5000 0.0000 0.7500; neighbours 4 Si at 2.41 Å, 4 Mn at 2.80 Å, 4 Ce at 3.29 Å
Si ×4 at 0.0000 0.0000 0.6193; neighbours 4 Mn at 2.41 Å, 1 Si at 2.50 Å, 4 Ce at 3.07 Å
Volume 82.4 Å³ per formula unit, formation energy −74 kcal/mol
Same arrangement of atoms: SrCd2Ga2, YbZn2Ga2, TmMn2Si2, PuMn2Si2